Crystal structure (calculated, machine-learned potential, ±3 kJ/mol per atom)

KEuZrSnO6
Space group P1 (No. 1), 10 atoms in the conventional cell
Cell: a = 5.653 Å, b = 5.660 Å, c = 5.697 Å, α = 60.27 °, β = 60.49 °, γ = 89.61 °
K ×1 at 0.7457 0.2446 0.5057; neighbours 12 O at 2.55–3.19 Å
Eu ×1 at 0.2247 0.7228 0.5009; neighbours 8 O at 2.34–3.28 Å
Zr ×1 at 0.4996 0.4960 0.0002; neighbours 6 O at 2.05–2.13 Å
Sn ×1 at 0.9984 0.9981 0.9996; neighbours 6 O at 2.04–2.08 Å
O ×1 at 0.2865 0.1673 0.0456; neighbours 1 Zr at 2.06 Å, 1 Sn at 2.08 Å, 1 Eu at 2.41 Å, 2 K at 2.68–3.10 Å
O ×1 at 0.6650 0.7872 0.0546; neighbours 1 Sn at 2.04 Å, 1 Zr at 2.12 Å, 1 Eu at 2.38 Å, 2 K at 2.70–3.09 Å
O ×1 at 0.8095 0.3075 0.0006; neighbours 1 Zr at 2.05 Å, 1 Sn at 2.05 Å, 1 Eu at 2.45 Å, 2 K at 2.55–3.19 Å
O ×1 at 0.2375 0.7438 0.8939; neighbours 1 Sn at 2.07 Å, 1 Zr at 2.13 Å, 1 Eu at 2.34 Å, 2 K at 2.94–2.97 Å
O ×1 at 0.8059 0.7320 0.4958; neighbours 1 Sn at 2.05 Å, 1 Zr at 2.09 Å, 2 Eu at 2.38–3.27 Å, 2 K at 2.75–2.94 Å
O ×1 at 0.2273 0.3006 0.5030; neighbours 1 Sn at 2.06 Å, 1 Zr at 2.08 Å, 2 Eu at 2.38–3.28 Å, 2 K at 2.73–2.95 Å
Volume 130.8 Å³ per formula unit, formation energy -2770 kJ/mol